Crystal structures (calculated, ±5 kJ/mol per atom)

TbSb2
Space group Cmce (No. 64), 24 atoms in the conventional cell
Cell: a = 6.087 Å, b = 5.988 Å, c = 17.699 Å
Tb ×8 at 0.0000 0.3549 0.8891; neighbours 9 Sb at 3.08–3.35 Å, 5 Tb at 4.27–4.29 Å
Sb ×8 at 0.0000 0.3590 0.5640; neighbours 1 Sb at 2.83 Å, 5 Tb at 3.08–3.35 Å
Sb ×8 at 0.7500 0.6222 0.7500; neighbours 4 Sb at 2.99–3.04 Å, 4 Tb at 3.21–3.31 Å
Volume 80.6 Å³ per formula unit, formation energy -266 kJ/mol

Li3FeS3
Space group P-1 (No. 2), 14 atoms in the conventional cell
Cell: a = 6.435 Å, b = 6.511 Å, c = 6.788 Å, α = 86.73 °, β = 63.07 °, γ = 85.02 °
Li ×2 at 0.1263 0.6499 0.4891; neighbours 4 S at 2.34–2.58 Å
Li ×2 at 0.6236 0.4785 0.2036; neighbours 5 S at 2.52–2.75 Å
Li ×2 at 0.6455 0.8949 0.7869; neighbours 4 S at 2.39–2.54 Å
Fe ×2 at 0.9952 0.1478 0.8364; neighbours 4 S at 2.25–2.29 Å
S ×2 at 0.0095 0.7951 0.8373; neighbours 2 Fe at 2.25–2.29 Å, 3 Li at 2.36–2.75 Å
S ×2 at 0.6357 0.2532 0.8773; neighbours 1 Fe at 2.25 Å, 5 Li at 2.34–2.69 Å
S ×2 at 0.2626 0.3053 0.5370; neighbours 1 Fe at 2.25 Å, 5 Li at 2.40–2.69 Å
Volume 126.3 Å³ per formula unit, formation energy -747 kJ/mol

Hf8Mo5S
Space group Amm2 (No. 38), 56 atoms in the conventional cell
Cell: a = 8.404 Å, b = 8.930 Å, c = 14.276 Å
Hf ×8 at 0.8071 0.7884 0.3965; neighbours 1 S at 2.55 Å, 5 Mo at 2.89–3.17 Å, 6 Hf at 3.09–3.32 Å
Hf ×4 at 0.8130 0.0000 0.2052; neighbours 1 S at 2.68 Å, 6 Mo at 2.95–3.37 Å, 7 Hf at 3.12–3.32 Å
Hf ×8 at 0.7017 0.2090 0.6040; neighbours 1 S at 2.59 Å, 5 Mo at 2.84–3.10 Å, 4 Hf at 3.09–3.22 Å
Hf ×4 at 0.6958 0.0000 0.7933; neighbours 1 S at 2.67 Å, 6 Mo at 2.85–3.13 Å, 2 Hf at 3.11 Å
Hf ×2 at 0.0000 0.0000 0.5504; neighbours 1 S at 2.76 Å, 4 Mo at 2.86–3.01 Å, 8 Hf at 3.22–3.32 Å
Hf ×4 at 0.5000 0.1748 0.2754; neighbours 2 Mo at 2.80 Å, 8 Hf at 3.08–3.22 Å, 1 S at 3.44 Å
Hf ×2 at 0.5000 0.0000 0.4611; neighbours 1 S at 2.64 Å, 2 Mo at 3.02 Å, 2 Hf at 3.08 Å
Mo ×4 at 0.7517 0.0000 0.9991; neighbours 6 Mo at 2.66–2.69 Å, 6 Hf at 2.98–3.03 Å
Mo ×4 at 0.0000 0.3372 0.5574; neighbours 5 Mo at 2.68–2.91 Å, 7 Hf at 2.84–3.03 Å
Mo ×2 at 0.0000 0.0000 0.8813; neighbours 6 Mo at 2.68–2.90 Å, 6 Hf at 2.85–3.05 Å
Mo ×4 at 0.5000 0.6634 0.4431; neighbours 4 Mo at 2.69–2.92 Å, 8 Hf at 2.80–3.07 Å
Mo ×2 at 0.5000 0.0000 0.1119; neighbours 4 Mo at 2.66–2.82 Å, 8 Hf at 2.81–3.10 Å
Mo ×4 at 0.0000 0.8329 0.7217; neighbours 3 Mo at 2.72–2.98 Å, 9 Hf at 2.86–3.37 Å
S ×2 at 0.0000 0.0000 0.3572; neighbours 7 Hf at 2.55–2.76 Å
S ×2 at 0.5000 0.0000 0.6462; neighbours 9 Hf at 2.59–3.44 Å
Volume 267.9 Å³ per formula unit, formation energy -348 kJ/mol


### Li2MnSiO4
Space group Pca2_1 (No. 29), 64 atoms in the conventional cell
Cell: a = 10.483 Å, b = 5.302 Å, c = 12.910 Å
Li ×4; neighbours 4 O at 1.91–2.00 Å
Li ×4; neighbours 4 O at 1.92–2.07 Å
Li ×4; neighbours 4 O at 1.88–2.11 Å
Li ×4; neighbours 4 O at 1.87–2.22 Å
Mn ×4; neighbours 4 O at 2.03–2.05 Å
Mn ×4; neighbours 4 O at 1.96–2.08 Å
Si ×4; neighbours 4 O at 1.64 Å
Si ×4; neighbours 4 O at 1.62–1.64 Å
O ×4; neighbours 1 Si at 1.64 Å, 2 Li at 1.97–2.07 Å, 1 Mn at 2.05 Å
O ×4; neighbours 1 Si at 1.64 Å, 2 Li at 1.97–2.12 Å, 1 Mn at 2.05 Å
O ×4; neighbours 1 Si at 1.62 Å, 2 Li at 1.91–1.96 Å, 1 Mn at 2.05 Å
O ×4; neighbours 1 Si at 1.64 Å, 2 Li at 1.96–2.03 Å, 1 Mn at 2.02 Å
O ×4; neighbours 1 Si at 1.64 Å, 2 Li at 1.88–2.22 Å, 1 Mn at 2.05 Å
O ×4; neighbours 1 Si at 1.64 Å, 2 Li at 1.87–2.11 Å, 1 Mn at 2.03 Å
O ×4; neighbours 1 Si at 1.63 Å, 2 Li at 1.92–1.95 Å, 1 Mn at 1.96 Å
O ×4; neighbours 1 Si at 1.63 Å, 2 Li at 2.00–2.13 Å, 1 Mn at 2.08 Å
Volume 89.7 Å³ per formula unit, formation energy -2030 kJ/mol

### Bi4I2O5
Space group P2_1 (No. 4), 44 atoms in the conventional cell
Cell: a = 11.193 Å, b = 5.669 Å, c = 14.853 Å, β = 99.62 °
Bi ×2; neighbours 3 O at 2.07–2.12 Å, 3 I at 3.52–3.70 Å
Bi ×2; neighbours 3 O at 2.10 Å, 4 I at 3.55–3.81 Å
Bi ×2; neighbours 5 O at 2.15–2.71 Å, 3 I at 3.27–3.80 Å
Bi ×2; neighbours 6 O at 2.16–2.73 Å, 1 I at 3.38 Å
Bi ×2; neighbours 6 O at 2.15–2.69 Å, 1 I at 3.40 Å
Bi ×2; neighbours 5 O at 2.14–2.69 Å, 3 I at 3.30–3.69 Å
Bi ×2; neighbours 4 O at 2.24–2.26 Å, 4 I at 3.51–3.68 Å
Bi ×2; neighbours 4 O at 2.20–2.29 Å, 4 I at 3.52–3.69 Å
I ×2; neighbours 7 Bi at 3.52–3.69 Å
I ×2; neighbours 5 Bi at 3.30–3.81 Å
I ×2; neighbours 7 Bi at 3.51–3.71 Å
I ×2; neighbours 4 Bi at 3.27–3.80 Å
O ×2; neighbours 3 Bi at 2.11–2.26 Å
O ×2; neighbours 3 Bi at 2.07–2.55 Å
O ×2; neighbours 3 Bi at 2.10–2.48 Å
O ×2; neighbours 3 Bi at 2.10–2.36 Å
O ×2; neighbours 4 Bi at 2.15–2.69 Å
O ×2; neighbours 4 Bi at 2.15–2.73 Å
O ×2; neighbours 4 Bi at 2.24–2.62 Å
O ×2; neighbours 4 Bi at 2.25–2.69 Å
O ×2; neighbours 4 Bi at 2.14–2.69 Å
O ×2; neighbours 4 Bi at 2.21–2.71 Å
Volume 232.3 Å³ per formula unit, formation energy -1160 kJ/mol

### CaNdRh2
Space group Fm-3m (No. 225), 16 atoms in the conventional cell
Cell: a = 6.862 Å
Ca ×4; neighbours 8 Rh at 2.97 Å, 6 Nd at 3.43 Å
Nd ×4; neighbours 8 Rh at 2.97 Å, 6 Ca at 3.43 Å, 12 Nd at 4.85 Å
Rh ×8; neighbours 4 Nd at 2.97 Å, 4 Ca at 2.97 Å, 6 Rh at 3.43 Å
Volume 80.8 Å³ per formula unit, formation energy -179 kJ/mol
Same arrangement of atoms: TbRu2Sn, PmHoIr2, SmHoIr2, SmRh2Sn

### Pr3Er
Space group I4/mmm (No. 139), 8 atoms in the conventional cell
Cell: a = 5.072 Å, c = 10.144 Å
Pr ×4; neighbours 14 Pr at 3.59–5.07 Å, 4 Er at 3.59 Å
Pr ×2; neighbours 4 Er at 3.59 Å, 12 Pr at 3.59–5.07 Å
Er ×2; neighbours 12 Pr at 3.59 Å
Volume 130.5 Å³ per formula unit, formation energy 9 kJ/mol
Same arrangement of atoms: Nd3Ti, MgNd3, Pu3Sc